## Relaxed crystal structures (calculated, from a machine-learned potential, ±0.05 eV per atom)

### MgY
Space group C2/m (No. 12), 12 atoms in the conventional cell
Cell: a = 11.518 Å, b = 3.487 Å, c = 9.014 Å, β = 112.58 °
Y ×4 at 0.8222 0.0000 0.6827; neighbours 6 Mg at 3.30–4.07 Å, 7 Y at 3.43–3.54 Å
Y ×2 at 0.0000 0.5000 0.5000; neighbours 8 Y at 3.43–3.54 Å, 4 Mg at 3.47 Å
Mg ×4 at 0.6530 0.5000 0.8545; neighbours 6 Mg at 3.10–3.49 Å, 6 Y at 3.40–4.07 Å
Mg ×2 at 0.0000 0.5000 0.0000; neighbours 6 Mg at 3.10–3.49 Å, 4 Y at 3.30 Å
Volume 55.7 Å³ per formula unit, formation energy -0.03 eV per formula unit

### Mg97Y19
Space group Amm2 (No. 38), 232 atoms in the conventional cell
Cell: a = 31.715 Å, b = 15.854 Å, c = 11.215 Å
Y ×8 at 0.2502 0.8122 0.6881; neighbours 15 Mg at 3.21–3.65 Å, 1 Y at 3.65 Å
Y ×4 at 0.0000 0.3116 0.6879; neighbours 15 Mg at 3.22–3.63 Å, 1 Y at 3.66 Å
Y ×4 at 0.5000 0.3139 0.6858; neighbours 16 Mg at 3.21–3.64 Å
Y ×4 at 0.3442 0.0000 0.3118; neighbours 15 Mg at 3.20–3.66 Å, 1 Y at 3.65 Å
Y ×4 at 0.0943 0.0000 0.8113; neighbours 15 Mg at 3.22–3.62 Å, 1 Y at 3.66 Å
Y ×4 at 0.8438 0.0000 0.3111; neighbours 15 Mg at 3.22–3.63 Å, 1 Y at 3.66 Å
Y ×4 at 0.5925 0.0000 0.8160; neighbours 16 Mg at 3.21–3.65 Å
Y ×4 at 0.2503 0.0000 0.4997; neighbours 12 Mg at 3.45 Å, 4 Y at 3.65 Å
Y ×2 at 0.0000 0.0000 0.9997; neighbours 12 Mg at 3.45 Å, 4 Y at 3.66 Å
Mg ×4 at 0.5000 0.8550 0.4659; neighbours 11 Mg at 2.95–3.39 Å, 2 Y at 3.21–3.64 Å
Mg ×8 at 0.2504 0.3561 0.4681; neighbours 11 Mg at 2.95–3.42 Å, 2 Y at 3.22–3.64 Å
Mg ×4 at 0.0000 0.8560 0.4680; neighbours 11 Mg at 2.95–3.42 Å, 2 Y at 3.22–3.62 Å
Mg ×8 at 0.4196 0.1944 0.6446; neighbours 11 Mg at 2.95–3.41 Å, 2 Y at 3.21–3.65 Å
Mg ×8 at 0.1692 0.6936 0.6440; neighbours 11 Mg at 2.95–3.42 Å, 2 Y at 3.22–3.62 Å
Mg ×8 at 0.9189 0.1936 0.6439; neighbours 11 Mg at 2.95–3.42 Å, 2 Y at 3.22–3.62 Å
Mg ×8 at 0.6690 0.6944 0.6447; neighbours 11 Mg at 2.95–3.41 Å, 2 Y at 3.21–3.63 Å
Mg ×4 at 0.3228 0.0000 0.0315; neighbours 11 Mg at 2.95–3.43 Å, 2 Y at 3.22–3.61 Å
Mg ×4 at 0.0723 0.0000 0.5311; neighbours 11 Mg at 2.94–3.43 Å, 2 Y at 3.22–3.63 Å
Mg ×4 at 0.8220 0.0000 0.0310; neighbours 11 Mg at 2.94–3.43 Å, 2 Y at 3.22–3.62 Å
Mg ×4 at 0.5718 0.0000 0.5360; neighbours 11 Mg at 2.96–3.38 Å, 2 Y at 3.21–3.66 Å
Mg ×8 at 0.4032 0.1609 0.3558; neighbours 11 Mg at 2.94–3.41 Å, 2 Y at 3.20–3.64 Å
Mg ×8 at 0.1534 0.6621 0.3554; neighbours 11 Mg at 2.94–3.43 Å, 2 Y at 3.22–3.62 Å
Mg ×8 at 0.9030 0.1620 0.3555; neighbours 11 Mg at 2.94–3.43 Å, 2 Y at 3.22–3.63 Å
Mg ×8 at 0.6522 0.6614 0.3560; neighbours 11 Mg at 2.95–3.41 Å, 2 Y at 3.21–3.65 Å
Mg ×2 at 0.5000 0.0000 0.0006; neighbours 12 Mg at 3.46–3.48 Å, 4 Y at 3.59–3.61 Å
Mg ×4 at 0.5000 0.0906 0.7178; neighbours 9 Mg at 2.87–3.48 Å, 3 Y at 3.45–3.56 Å
Mg ×8 at 0.2504 0.0900 0.2194; neighbours 8 Mg at 2.85–3.43 Å, 4 Y at 3.45–3.54 Å
Mg ×4 at 0.0000 0.0899 0.7193; neighbours 8 Mg at 2.85–3.43 Å, 4 Y at 3.45–3.53 Å
Mg ×8 at 0.2982 0.1856 0.4101; neighbours 8 Mg at 2.86–3.41 Å, 4 Y at 3.46–3.54 Å
Mg ×8 at 0.0477 0.6853 0.4099; neighbours 8 Mg at 2.85–3.43 Å, 4 Y at 3.45–3.53 Å
Mg ×8 at 0.7973 0.1854 0.4099; neighbours 8 Mg at 2.85–3.43 Å, 4 Y at 3.45–3.54 Å
Mg ×8 at 0.5478 0.6862 0.4097; neighbours 9 Mg at 2.87–3.47 Å, 3 Y at 3.44–3.56 Å
Mg ×4 at 0.4549 0.0000 0.2835; neighbours 9 Mg at 2.86–3.48 Å, 3 Y at 3.46–3.52 Å
Mg ×4 at 0.2054 0.0000 0.7802; neighbours 8 Mg at 2.86–3.42 Å, 4 Y at 3.45–3.54 Å
Mg ×4 at 0.9550 0.0000 0.2802; neighbours 8 Mg at 2.85–3.42 Å, 4 Y at 3.45–3.54 Å
Mg ×4 at 0.7045 0.0000 0.7805; neighbours 8 Mg at 2.86–3.42 Å, 4 Y at 3.46–3.57 Å
Mg ×8 at 0.4074 0.4042 0.5912; neighbours 9 Mg at 2.87–3.46 Å, 3 Y at 3.44–3.53 Å
Mg ×8 at 0.1576 0.9047 0.5895; neighbours 8 Mg at 2.85–3.42 Å, 4 Y at 3.45–3.54 Å
Mg ×8 at 0.9073 0.4046 0.5896; neighbours 8 Mg at 2.85–3.42 Å, 4 Y at 3.46–3.54 Å
Mg ×8 at 0.6569 0.9047 0.5903; neighbours 8 Mg at 2.86–3.41 Å, 4 Y at 3.46–3.59 Å
Volume 2819.7 Å³ per formula unit, formation energy -6.80 eV per formula unit